Relaxed crystal structures (computed, machine-learned potential, ±0.04 eV per atom)

### UP4O12
Space group P2_1/c (No. 14), 68 atoms in the conventional cell
Cell: a = 6.654 Å, b = 12.767 Å, c = 12.461 Å, β = 106.80 °
U ×4 at 0.5081 0.1693 0.2773; neighbours 8 O at 2.27–2.53 Å
P ×4 at 0.0141 0.0657 0.2570; neighbours 4 O at 1.48–1.64 Å
P ×4 at 0.1640 0.9910 0.4860; neighbours 4 O at 1.45–1.62 Å, 1 P at 2.32 Å
P ×4 at 0.6615 0.9248 0.1738; neighbours 4 O at 1.49–1.61 Å
P ×4 at 0.4956 0.2272 0.9876; neighbours 4 O at 1.50–1.63 Å
O ×4 at 0.9643 0.9155 0.4786; neighbours 2 P at 1.60–1.62 Å
O ×4 at 0.8939 0.9693 0.1884; neighbours 2 P at 1.58–1.61 Å
O ×4 at 0.1599 0.1116 0.2003; neighbours 1 P at 1.48 Å, 1 U at 2.36 Å
O ×4 at 0.1700 0.0035 0.3642; neighbours 2 P at 1.54–1.64 Å
O ×4 at 0.6785 0.2649 0.4372; neighbours 1 P at 1.53 Å, 1 U at 2.33 Å
O ×4 at 0.1323 0.6331 0.2045; neighbours 1 P at 1.48 Å, 1 U at 2.38 Å
O ×4 at 0.3953 0.3885 0.4520; neighbours 2 P at 1.57–1.63 Å
O ×4 at 0.3382 0.3074 0.9246; neighbours 1 P at 1.51 Å, 1 U at 2.44 Å
O ×4 at 0.5249 0.0131 0.1876; neighbours 1 P at 1.49 Å, 1 U at 2.30 Å
O ×4 at 0.6691 0.8330 0.2490; neighbours 1 P at 1.49 Å, 1 U at 2.38 Å
O ×4 at 0.6378 0.0376 0.4340; neighbours 1 P at 1.45 Å, 1 U at 2.53 Å
O ×4 at 0.5472 0.2284 0.1130; neighbours 1 P at 1.50 Å, 1 U at 2.27 Å
Volume 253.3 Å³ per formula unit, formation energy -44.27 eV per formula unit

---

### UP4O8
Space group Pbca (No. 61), 104 atoms in the conventional cell
Cell: a = 7.043 Å, b = 13.574 Å, c = 19.204 Å
U ×8 at 0.1761 0.1303 0.8887; neighbours 8 O at 2.31–2.43 Å
P ×8 at 0.2272 0.1900 0.7108; neighbours 2 O at 1.51 Å
P ×8 at 0.1628 0.3895 0.8216; neighbours 2 O at 1.51 Å
P ×8 at 0.1714 0.0726 0.0793; neighbours 2 O at 1.51 Å
P ×8 at 0.1327 0.3289 0.0185; neighbours 2 O at 1.51 Å
O ×8 at 0.2576 0.1191 0.7712; neighbours 1 P at 1.52 Å, 1 U at 2.33 Å
O ×8 at 0.4003 0.1952 0.6645; neighbours 1 P at 1.51 Å, 1 U at 2.36 Å
O ×8 at 0.2518 0.2961 0.8495; neighbours 1 P at 1.51 Å, 1 U at 2.43 Å
O ×8 at 0.1820 0.4740 0.8724; neighbours 1 P at 1.51 Å, 1 U at 2.37 Å
O ×8 at 0.1887 0.0607 0.0015; neighbours 1 P at 1.51 Å, 1 U at 2.36 Å
O ×8 at 0.0683 0.9872 0.1126; neighbours 1 P at 1.51 Å, 1 U at 2.35 Å
O ×8 at 0.0670 0.2465 0.9711; neighbours 1 P at 1.51 Å, 1 U at 2.36 Å
O ×8 at 0.9858 0.3468 0.0750; neighbours 1 P at 1.52 Å, 1 U at 2.31 Å
Volume 229.5 Å³ per formula unit, formation energy -27.54 eV per formula unit